## Crystal structures (computed, from a machine-learned potential, ±1.2 kcal/mol per atom)

Na10La4Al4Si5S7O48
Space group P1 (No. 1), 234 atoms in the conventional cell
Cell: a = 8.963 Å, b = 15.118 Å, c = 22.446 Å, α = 92.69 °, β = 90.62 °, γ = 90.51 °
Na: neighbours 5 to 9 O at 2.14–3.05 Å
La: neighbours 7 to 9 O at 2.18–3.41 Å
Al: neighbours 4 to 6 O at 1.72–2.23 Å
Si: neighbours 4 O at 1.59–1.68 Å
S: neighbours 4 O at 1.43–1.52 Å
O: neighbours 0 to 1 S at 1.43–1.52 Å, 0 to 3 Na at 2.14–3.05 Å, 0 to 1 Al at 1.72–2.23 Å, 0 to 1 Si at 1.59–1.68 Å, 0 to 2 La at 2.18–3.41 Å
Volume 1012.6 Å³ per formula unit, formation energy -4640 kcal/mol

Mn5As4O20
Space group C2/c (No. 15), 116 atoms in the conventional cell
Cell: a = 17.367 Å, b = 9.116 Å, c = 9.303 Å, β = 105.08 °
Mn ×4 at 0.0000 0.1072 0.7500
Mn ×8 at 0.3204 0.9461 0.2057
Mn ×8 at 0.3256 0.5146 0.1024
As ×8 at 0.4346 0.6925 0.3926
As ×8 at 0.1484 0.2416 0.6484
O ×8 at 0.4237 0.5391 0.2747
O ×8 at 0.3446 0.7716 0.3211
O ×8 at 0.4288 0.5989 0.5532
O ×8 at 0.1603 0.1966 0.4804
O ×8 at 0.1862 0.4141 0.6555
O ×8 at 0.2083 0.1280 0.7726
O ×8 at 0.0618 0.2527 0.6977
O ×8 at 0.0135 0.2890 0.4089
O ×8 at 0.2487 0.5365 0.4361
O ×8 at 0.0966 0.5226 0.8252
Volume 355.5 Å³ per formula unit, formation energy -934 kcal/mol

Eu2TiNbO6
Space group Fm-3m (No. 225), 40 atoms in the conventional cell
Cell: a = 7.907 Å
Eu ×8 at 0.2500 0.7500 0.7500
Ti ×4 at 0.0000 0.0000 0.5000
Nb ×4 at 0.5000 0.5000 0.0000
O ×24 at 0.2515 0.0000 0.0000
Volume 123.6 Å³ per formula unit, formation energy -760 kcal/mol

Hf3Sn
Space group I4/mmm (No. 139), 8 atoms in the conventional cell
Cell: a = 4.286 Å, c = 9.371 Å
Hf ×4 at 0.5000 0.0000 0.7500
Hf ×2 at 0.0000 0.0000 0.5000
Sn ×2 at 0.0000 0.0000 0.0000
Volume 86.1 Å³ per formula unit, formation energy -31 kcal/mol

## Crystal structures (±0.7 kcal/mol per atom)

### NaCaMg2F7
Space group Imma (No. 74), 44 atoms in the conventional cell
Cell: a = 7.084 Å, b = 7.331 Å, c = 10.160 Å
Na ×4; neighbours 8 F at 2.21–2.58 Å
Ca ×4; neighbours 8 F at 2.20–2.50 Å
Mg ×4; neighbours 6 F at 1.96 Å
Mg ×4; neighbours 6 F at 1.97 Å
F ×4; neighbours 2 Mg at 1.97 Å, 2 Na at 2.53 Å
F ×4; neighbours 2 Mg at 1.96 Å, 2 Ca at 2.50 Å
F ×16; neighbours 2 Mg at 1.97 Å, 1 Ca at 2.44 Å, 1 Na at 2.58 Å
F ×4; neighbours 2 Ca at 2.20 Å, 2 Na at 2.21 Å
Volume 131.9 Å³ per formula unit, formation energy −971 kcal/mol

---

### MgMn6O8F4
Space group P1 (No. 1), 19 atoms in the conventional cell
Cell: a = 5.729 Å, b = 5.938 Å, c = 7.470 Å, α = 105.71 °, β = 98.23 °, γ = 114.92 °
Mg ×1; neighbours 2 F at 1.98–2.05 Å, 4 O at 1.99–2.13 Å
Mn ×1; neighbours 4 O at 1.90–1.96 Å, 1 F at 2.16 Å
Mn ×1; neighbours 3 O at 1.83–1.93 Å, 3 F at 2.03–2.27 Å
Mn ×1; neighbours 4 O at 1.85–2.15 Å, 2 F at 1.92–2.24 Å
Mn ×1; neighbours 5 O at 1.89–2.12 Å
Mn ×1; neighbours 4 O at 1.89–1.97 Å, 2 F at 2.13–2.33 Å
Mn ×1; neighbours 3 O at 1.81–2.01 Å, 3 F at 2.00–2.25 Å
O ×1; neighbours 3 Mn at 1.90 Å
O ×1; neighbours 3 Mn at 1.92–1.99 Å, 1 Mg at 2.01 Å
O ×1; neighbours 2 Mn at 1.81–1.89 Å, 1 Mg at 2.02 Å
O ×1; neighbours 3 Mn at 1.83–2.15 Å, 1 Mg at 2.13 Å
O ×1; neighbours 3 Mn at 1.85–1.91 Å
O ×1; neighbours 3 Mn at 1.89–1.93 Å
O ×1; neighbours 3 Mn at 1.94–2.01 Å, 1 Mg at 1.99 Å
O ×1; neighbours 3 Mn at 1.87–1.91 Å
F ×1; neighbours 1 Mg at 1.98 Å, 3 Mn at 2.24–2.33 Å
F ×1; neighbours 3 Mn at 1.92–2.27 Å
F ×1; neighbours 2 Mn at 2.03 Å, 1 Mg at 2.05 Å
F ×1; neighbours 3 Mn at 2.00–2.13 Å
Volume 212.0 Å³ per formula unit, formation energy −1015 kcal/mol

---

### SiO2
Space group P2_1/c (No. 14), 24 atoms in the conventional cell
Cell: a = 8.441 Å, b = 4.877 Å, c = 9.669 Å, β = 123.76 °
Si ×4; neighbours 4 O at 1.60 Å
Si ×4; neighbours 4 O at 1.60 Å
O ×4; neighbours 2 Si at 1.60 Å
O ×4; neighbours 2 Si at 1.61 Å
O ×4; neighbours 2 Si at 1.61 Å
O ×4; neighbours 2 Si at 1.61 Å
Volume 41.4 Å³ per formula unit, formation energy −220 kcal/mol

---

### Li4MnF7
Space group I-4m2 (No. 119), 24 atoms in the conventional cell
Cell: a = 5.807 Å, c = 8.295 Å
Li ×8; neighbours 4 F at 1.77–1.89 Å
Mn ×2; neighbours 6 F at 1.87–2.09 Å
F ×2; neighbours 4 Li at 1.77 Å
F ×4; neighbours 2 Li at 1.79 Å, 1 Mn at 2.09 Å
F ×8; neighbours 1 Mn at 1.87 Å, 2 Li at 1.89 Å
Volume 139.8 Å³ per formula unit, formation energy −838 kcal/mol